## Crystal structure (calculated, machine-learned potential, ±0.07 eV per atom)

### UCrC2
Space group Pnma (No. 62), 16 atoms in the conventional cell
Cell: a = 5.238 Å, b = 3.652 Å, c = 10.590 Å
U ×4 at 0.1162 0.7500 0.3625
Cr ×4 at 0.0957 0.2500 0.0874
C ×4 at 0.7366 0.7500 0.4929
C ×4 at 0.6326 0.7500 0.3559
Volume 50.6 Å³ per formula unit, formation energy -0.20 eV per formula unit